## Relaxed crystal structure (computed, from a machine-learned potential, ±0.03 eV/atom)

### Ca4Nb2S9O36
Space group P3c1 (No. 158), 102 atoms in the conventional cell
Cell: a = 8.820 Å, c = 22.824 Å
Ca ×2 at 0.0000 0.0000 0.3561; neighbours 6 O at 2.28–2.30 Å
Ca ×2 at 0.0000 0.0000 0.6372; neighbours 6 O at 2.35–2.37 Å
Ca ×2 at 0.6667 0.3333 0.6928; neighbours 6 O at 2.30 Å
Ca ×2 at 0.3333 0.6667 0.0415; neighbours 6 O at 2.30 Å
Nb ×2 at 0.6667 0.3333 0.9790; neighbours 6 O at 1.90–2.02 Å
Nb ×2 at 0.3333 0.6667 0.3183; neighbours 6 O at 1.89–2.04 Å
S ×6 at 0.2795 0.9740 0.2494; neighbours 4 O at 1.44–1.58 Å
S ×6 at 0.9393 0.3165 0.5815; neighbours 4 O at 1.44–1.57 Å
S ×6 at 0.5946 0.6411 0.9201; neighbours 4 O at 1.43–1.50 Å
O ×6 at 0.2297 0.0508 0.2959; neighbours 1 S at 1.44 Å, 1 Ca at 2.30 Å
O ×6 at 0.7567 0.9218 0.6992; neighbours 1 S at 1.44 Å, 1 Ca at 2.37 Å
O ×6 at 0.8126 0.2496 0.6284; neighbours 1 S at 1.44 Å, 1 Ca at 2.30 Å
O ×6 at 0.4761 0.3092 0.0251; neighbours 1 S at 1.57 Å, 1 Nb at 1.90 Å
O ×6 at 0.5276 0.6605 0.9749; neighbours 1 S at 1.43 Å, 1 Ca at 2.31 Å
O ×6 at 0.1241 0.5788 0.3738; neighbours 1 S at 1.50 Å, 1 Nb at 2.04 Å
O ×6 at 0.0490 0.7969 0.4007; neighbours 1 S at 1.43 Å, 1 Ca at 2.28 Å
O ×6 at 0.0106 0.2044 0.5688; neighbours 1 S at 1.44 Å, 1 Ca at 2.35 Å
O ×6 at 0.6106 0.0742 0.7358; neighbours 1 S at 1.44 Å, 1 Ca at 2.30 Å
O ×6 at 0.6350 0.4949 0.9242; neighbours 1 S at 1.50 Å, 1 Nb at 2.02 Å
O ×6 at 0.4273 0.4982 0.0886; neighbours 1 S at 1.44 Å, 1 Ca at 2.30 Å
O ×6 at 0.2547 0.7971 0.2753; neighbours 1 S at 1.58 Å, 1 Nb at 1.89 Å
Volume 768.9 Å³ per formula unit, formation energy −2.104 eV/atom